# Crystal structures (calculated, from a machine-learned potential, ±0.07 eV/atom)

### Ce2Pt3Si3
Space group R-3m (No. 166), 24 atoms in the conventional cell
Cell: a = 4.111 Å, c = 31.234 Å
Ce ×6 at 0.3333 0.6667 0.4172; neighbours 7 Si at 3.02–3.51 Å, 7 Pt at 3.04–3.53 Å, 6 Ce at 4.11 Å
Si ×6 at 0.3333 0.6667 0.3091; neighbours 3 Pt at 2.49 Å, 4 Ce at 3.02–3.38 Å
Si ×3 at 0.3333 0.6667 0.1667; neighbours 6 Pt at 2.47 Å, 6 Ce at 3.51 Å
Pt ×6 at 0.6667 0.3333 0.1886; neighbours 3 Si at 2.47 Å, 3 Pt at 2.74 Å, 4 Ce at 3.04–3.27 Å
Pt ×3 at 0.6667 0.3333 0.3333; neighbours 6 Si at 2.49 Å, 6 Ce at 3.53 Å
Volume 152.4 Å³ per formula unit, formation energy -0.980 eV/atom

### CePtSn
Space group Pnma (No. 62), 12 atoms in the conventional cell
Cell: a = 7.391 Å, b = 4.607 Å, c = 7.973 Å
Ce ×4 at 0.4881 0.2500 0.8042; neighbours 6 Pt at 3.06–3.55 Å, 6 Sn at 3.21–3.38 Å, 6 Ce at 3.80–4.61 Å
Sn ×4 at 0.6756 0.7500 0.5839; neighbours 4 Pt at 2.70–2.86 Å, 6 Ce at 3.21–3.38 Å
Pt ×4 at 0.7882 0.7500 0.9101; neighbours 4 Sn at 2.70–2.86 Å, 6 Ce at 3.06–3.55 Å
Volume 67.9 Å³ per formula unit, formation energy -1.151 eV/atom

### CePt2Sn2
Space group C2/m (No. 12), 20 atoms in the conventional cell
Cell: a = 6.399 Å, b = 6.642 Å, c = 10.279 Å, β = 91.92 °
Ce ×4 at 0.7384 0.5000 0.7452; neighbours 9 Pt at 3.23–3.92 Å, 9 Sn at 3.35–3.80 Å, 4 Ce at 4.61 Å
Sn ×4 at 0.5000 0.2508 0.0000; neighbours 4 Pt at 2.64 Å, 4 Sn at 3.20–3.33 Å, 4 Ce at 3.48 Å
Sn ×4 at 0.2832 0.0000 0.3779; neighbours 5 Pt at 2.58–2.65 Å, 5 Ce at 3.35–3.80 Å
Pt ×4 at 0.5000 0.2871 0.5000; neighbours 4 Sn at 2.65 Å, 3 Pt at 2.83–3.24 Å, 4 Ce at 3.23–3.62 Å
Pt ×4 at 0.2572 0.0000 0.1265; neighbours 5 Sn at 2.58–2.65 Å, 5 Ce at 3.45–3.92 Å
Volume 109.2 Å³ per formula unit, formation energy -0.946 eV/atom

### Ce4Pu
Space group R-3m (No. 166), 15 atoms in the conventional cell
Cell: a = 3.480 Å, c = 42.646 Å
Ce ×6 at 0.3333 0.6667 0.5646; neighbours 6 Pu at 3.41–4.87 Å, 12 Ce at 3.48–4.96 Å
Ce ×6 at 0.6667 0.3333 0.6328; neighbours 18 Ce at 3.48–4.96 Å
Pu ×3 at 0.6667 0.3333 0.8333; neighbours 12 Ce at 3.41–4.87 Å, 6 Pu at 3.48 Å
Volume 149.1 Å³ per formula unit, formation energy 0.012 eV/atom

### Rb3Ce
Space group Pm-3m (No. 221), 4 atoms in the conventional cell
Cell: a = 6.378 Å
Rb ×3 at 0.5000 0.0000 0.0000; neighbours 4 Ce at 4.51 Å, 8 Rb at 4.51 Å
Ce ×1 at 0.5000 0.5000 0.5000; neighbours 12 Rb at 4.51 Å
Volume 259.4 Å³ per formula unit, formation energy 0.594 eV/atom

### RbCeSe2
Space group R-3m (No. 166), 12 atoms in the conventional cell
Cell: a = 4.370 Å, c = 23.574 Å
Rb ×3 at 0.6667 0.3333 0.3333; neighbours 6 Se at 3.43 Å
Ce ×3 at 0.0000 0.0000 0.5000; neighbours 6 Se at 2.99 Å
Se ×6 at 0.3333 0.6667 0.4320; neighbours 3 Ce at 2.99 Å, 3 Rb at 3.43 Å
Volume 130.0 Å³ per formula unit, formation energy -2.029 eV/atom

### RbCeSe4
Space group C2 (No. 5), 12 atoms in the conventional cell
Cell: a = 4.654 Å, b = 9.487 Å, c = 8.614 Å, β = 105.09 °
Rb ×2 at 0.0000 0.8579 0.5000; neighbours 8 Se at 3.41–3.55 Å
Ce ×2 at 0.5000 0.1382 0.0000; neighbours 8 Se at 2.98–3.09 Å
Se ×4 at 0.3467 0.8936 0.1800; neighbours 1 Se at 2.40 Å, 2 Ce at 2.98–3.09 Å, 2 Rb at 3.55 Å
Se ×4 at 0.1170 0.1072 0.2375; neighbours 1 Se at 2.40 Å, 2 Ce at 3.06–3.08 Å, 2 Rb at 3.41–3.44 Å
Volume 183.6 Å³ per formula unit, formation energy -1.356 eV/atom

### Ce7Rh3
Space group P6_3mc (No. 186), 20 atoms in the conventional cell
Cell: a = 9.909 Å, c = 6.235 Å
Ce ×2 at 0.6667 0.3333 0.4609; neighbours 3 Rh at 2.92 Å, 12 Ce at 3.52–3.86 Å
Ce ×6 at 0.2510 0.1255 0.2441; neighbours 4 Rh at 2.85–3.54 Å, 11 Ce at 3.61–3.81 Å
Ce ×6 at 0.0770 0.5385 0.4530; neighbours 4 Rh at 2.84–3.50 Å, 11 Ce at 3.39–3.86 Å
Rh ×6 at 0.6256 0.8128 0.2023; neighbours 9 Ce at 2.84–3.54 Å
Volume 265.1 Å³ per formula unit, formation energy -0.506 eV/atom


# Crystal structures (±0.05 eV per atom)

### Ce4Rh4Si3
Space group C2/c (No. 15), 44 atoms in the conventional cell
Cell: a = 20.633 Å, b = 5.689 Å, c = 7.857 Å, β = 110.11 °
Ce ×8 at 0.8305 0.6178 0.0972; neighbours 7 Rh at 2.98–3.34 Å, 5 Si at 3.08–3.43 Å, 6 Ce at 3.48–4.15 Å
Ce ×8 at 0.5660 0.3590 0.6705; neighbours 5 Rh at 2.87–3.10 Å, 5 Si at 3.03–3.36 Å, 7 Ce at 3.37–4.24 Å
Si ×8 at 0.6742 0.6216 0.5641; neighbours 4 Rh at 2.43–2.60 Å, 6 Ce at 3.03–3.43 Å
Si ×4 at 0.5000 0.1354 0.2500; neighbours 4 Rh at 2.55–2.58 Å, 8 Ce at 3.28–3.36 Å
Rh ×8 at 0.5629 0.1344 0.0213; neighbours 3 Si at 2.55–2.60 Å, 6 Ce at 2.87–3.10 Å, 1 Rh at 2.93 Å
Rh ×8 at 0.7199 0.3533 0.8174; neighbours 3 Si at 2.43–2.45 Å, 3 Rh at 2.95–3.41 Å, 6 Ce at 2.98–3.34 Å
Volume 216.5 Å³ per formula unit, formation energy -10.80 eV per formula unit

### Ce3Rh2Si2
Space group Pbcm (No. 57), 28 atoms in the conventional cell
Cell: a = 5.649 Å, b = 7.969 Å, c = 13.191 Å
Ce ×4 at 0.1450 0.7445 0.2500; neighbours 5 Si at 3.01–3.30 Å, 4 Rh at 3.08–3.12 Å, 8 Ce at 3.62–4.31 Å
Ce ×8 at 0.6410 0.8908 0.0997; neighbours 4 Rh at 2.91–3.15 Å, 5 Si at 3.06–3.39 Å, 8 Ce at 3.46–4.29 Å
Si ×4 at 0.1362 0.7500 0.0000; neighbours 4 Rh at 2.55 Å, 8 Ce at 3.29–3.39 Å
Si ×4 at 0.6548 0.5980 0.2500; neighbours 2 Rh at 2.50 Å, 7 Ce at 3.01–3.11 Å
Rh ×8 at 0.8775 0.5347 0.0910; neighbours 3 Si at 2.50–2.57 Å, 1 Rh at 2.83 Å, 6 Ce at 2.91–3.15 Å
Volume 148.5 Å³ per formula unit, formation energy -6.45 eV per formula unit

### Ce3Rh3Si2
Space group Pnma (No. 62), 32 atoms in the conventional cell
Cell: a = 7.677 Å, b = 14.866 Å, c = 5.717 Å
Ce ×4 at 0.3362 0.7500 0.8844; neighbours 5 Rh at 2.85–3.33 Å, 4 Si at 3.11–3.19 Å, 8 Ce at 3.59–4.13 Å
Ce ×8 at 0.0279 0.3921 0.8576; neighbours 7 Rh at 2.99–3.45 Å, 4 Si at 3.09–3.39 Å, 7 Ce at 3.59–4.22 Å
Si ×8 at 0.1274 0.9024 0.6399; neighbours 4 Rh at 2.38–2.60 Å, 6 Ce at 3.09–3.39 Å
Rh ×8 at 0.8383 0.9627 0.5974; neighbours 3 Si at 2.38–2.43 Å, 3 Rh at 2.94–3.35 Å, 6 Ce at 2.99–3.45 Å
Rh ×4 at 0.1840 0.7500 0.4296; neighbours 2 Si at 2.60 Å, 7 Ce at 2.85–3.33 Å
Volume 163.1 Å³ per formula unit, formation energy -7.72 eV per formula unit